## Reaction energies between solids at 0 K (calculated, machine-learned potential)

CaO + ZnI2 = CaI2 + ZnO
Formation energies (eV): CaO -6.58; ZnI2 -2.25; CaI2 -5.57; ZnO -3.65.
ΔE = 1×(-5.57) + 1×(-3.65) − 1×(-6.58) − 1×(-2.25) = -0.39 ± 0.08 eV

2 Li3N + 3 CaF2 = 6 LiF + Ca3N2
Formation energies (eV): Li3N -1.7393; CaF2 -12.7756; LiF -6.4243; Ca3N2 -4.2157.
ΔE = 6×(-6.4243) + 1×(-4.2157) − 2×(-1.7393) − 3×(-12.7756) ≈ -0.96 ± 0.6 eV

3 K2Se + 2 NdF3 = 6 KF + Nd2Se3
Formation energies (eV): K2Se -3.842; NdF3 -17.610; KF -5.888; Nd2Se3 -11.027.
ΔE = 6×(-5.888) + 1×(-11.027) − 3×(-3.842) − 2×(-17.610) ≈ 0.39 ± 0.5 eV

---

3 BeBr2 + La2S3 ⟶ 3 BeS + 2 LaBr3   -2.89 ± 0.3 eV
Mg3N2 + Nd2O3 ⟶ 3 MgO + 2 NdN   -1.83 ± 0.3 eV

---

Al2Te3 + La2S3 ⟶ Al2S3 + La2Te3   −46 ± 30 kJ/mol
2 CaSe + ZrS2 ⟶ 2 CaS + ZrSe2   7 ± 20 kJ/mol

---

3 Ag2O + 2 YCl3 → 6 AgCl + Y2O3
Formation energies (eV): Ag2O -0.36; YCl3 -10.55; AgCl -1.32; Y2O3 -19.94.
ΔE = 6×(-1.32) + 1×(-19.94) − 3×(-0.36) − 2×(-10.55) = -5.68 ± 0.3 eV

3 MgTe + 2 NdN → Mg3N2 + Nd2Te3
Formation energies (eV): MgTe -2.15; NdN -3.16; Mg3N2 -4.53; Nd2Te3 -8.62.
ΔE = 1×(-4.53) + 1×(-8.62) − 3×(-2.15) − 2×(-3.16) = -0.38 ± 0.3 eV

2 Li2Se + ZrBr4 → 4 LiBr + ZrSe2
Formation energies (eV): Li2Se -4.360; ZrBr4 -7.223; LiBr -3.573; ZrSe2 -4.563.
ΔE = 4×(-3.573) + 1×(-4.563) − 2×(-4.360) − 1×(-7.223) ≈ -2.91 ± 0.3 eV

---

3 Rb2O + Al2Se3 = 3 Rb2Se + Al2O3   −1289 ± 40 kJ/mol
BeI2 + SrS = BeS + SrI2   −136 ± 11 kJ/mol
3 CsI + NdCl3 = 3 CsCl + NdI3   157 ± 7 kJ/mol
3 Cs2Se + Y2S3 = 3 Cs2S + Y2Se3   154 ± 40 kJ/mol
2 ZnO + HfCl4 = 2 ZnCl2 + HfO2   −254 ± 14 kJ/mol
2 Gd2Se3 + 3 HfS2 = 2 Gd2S3 + 3 HfSe2   −10 ± 60 kJ/mol

---

4 LaCl3 + 3 ZrBr4 → 4 LaBr3 + 3 ZrCl4   -27 ± 5 kcal/mol
2 CsBr + MgS → Cs2S + MgBr2   63 ± 3 kcal/mol
4 LaN + 3 ZrI4 → 4 LaI3 + Zr3N4   -298 ± 18 kcal/mol
3 CaS + 2 GaBr3 → 3 CaBr2 + Ga2S3   -63 ± 7 kcal/mol
6 RbCl + Sc2S3 → 3 Rb2S + 2 ScCl3   175 ± 9 kcal/mol
BeCl2 + BaSe → BeSe + BaCl2   -25 ± 3 kcal/mol
3 ZnS + Y2Te3 → 3 ZnTe + Y2S3   -26 ± 8 kcal/mol
3 BaF2 + Lu2Se3 → 3 BaSe + 2 LuF3   -21 ± 10 kcal/mol
3 SrI2 + 2 YN → Sr3N2 + 2 YI3   215 ± 10 kcal/mol
Y2Te3 + 2 LaI3 → 2 YI3 + La2Te3   3 ± 9 kcal/mol